## Relaxed crystal structures (computed, from a machine-learned potential, ±5 kJ/mol per atom)

### Li10Zn7P8S32
Space group P1 (No. 1), 57 atoms in the conventional cell
Cell: a = 9.023 Å, b = 11.411 Å, c = 11.418 Å, α = 89.98 °, β = 89.96 °, γ = 89.96 °
Li ×1 at 0.7545 0.0005 0.7604; neighbours 4 S at 2.48–2.61 Å
Li ×1 at 0.4915 0.0001 0.0036; neighbours 4 S at 2.36–2.42 Å
Li ×1 at 0.5022 0.9995 0.4971; neighbours 4 S at 2.34–2.40 Å
Li ×1 at 0.0060 0.7462 0.7528; neighbours 4 S at 2.35–2.43 Å
Li ×1 at 0.0065 0.2508 0.7499; neighbours 4 S at 2.38–2.40 Å
Li ×1 at 0.4950 0.4995 0.9992; neighbours 4 S at 2.38–2.40 Å
Li ×1 at 0.5013 0.5003 0.4998; neighbours 4 S at 2.40–2.42 Å
Li ×1 at 0.9987 0.7545 0.2483; neighbours 4 S at 2.38–2.43 Å
Li ×1 at 0.9988 0.2490 0.2472; neighbours 4 S at 2.36–2.43 Å
Li ×1 at 0.0087 0.9998 0.0045; neighbours 4 S at 2.33–2.40 Å
Zn ×1 at 0.0081 0.0009 0.4970; neighbours 4 S at 2.30–2.38 Å
Zn ×1 at 0.4937 0.7479 0.7482; neighbours 4 S at 2.32–2.35 Å
Zn ×1 at 0.4929 0.2532 0.7514; neighbours 4 S at 2.32–2.37 Å
Zn ×1 at 0.9975 0.5017 0.0002; neighbours 4 S at 2.34 Å
Zn ×1 at 0.0004 0.4982 0.4992; neighbours 4 S at 2.33–2.35 Å
Zn ×1 at 0.4992 0.7492 0.2503; neighbours 4 S at 2.33–2.36 Å
Zn ×1 at 0.4996 0.2487 0.2486; neighbours 4 S at 2.33–2.37 Å
P ×1 at 0.7504 0.7499 0.0040; neighbours 4 S at 1.99–2.09 Å
P ×1 at 0.7474 0.2517 0.9951; neighbours 4 S at 2.04 Å
P ×1 at 0.7495 0.7492 0.5013; neighbours 4 S at 2.03–2.07 Å
P ×1 at 0.7528 0.2489 0.4998; neighbours 4 S at 2.04–2.07 Å
P ×1 at 0.2499 0.9967 0.7471; neighbours 4 S at 2.00–2.06 Å
P ×1 at 0.2477 0.5001 0.7492; neighbours 4 S at 2.04 Å
P ×1 at 0.2520 0.0040 0.2520; neighbours 4 S at 2.00–2.06 Å
P ×1 at 0.2488 0.4998 0.2505; neighbours 4 S at 2.04 Å
S ×1 at 0.8658 0.3594 0.6079; neighbours 1 P at 2.04 Å, 1 Zn at 2.35 Å, 1 Li at 2.40 Å
S ×1 at 0.8603 0.6388 0.8926; neighbours 1 P at 2.05 Å, 1 Zn at 2.34 Å, 1 Li at 2.40 Å
S ×1 at 0.6334 0.1441 0.1066; neighbours 1 P at 2.05 Å, 1 Zn at 2.35 Å, 1 Li at 2.39 Å
S ×1 at 0.6370 0.8561 0.3900; neighbours 1 P at 2.03 Å, 1 Zn at 2.36 Å, 1 Li at 2.38 Å
S ×1 at 0.8612 0.8613 0.1059; neighbours 1 P at 1.99 Å, 2 Li at 2.37 Å
S ×1 at 0.8633 0.1362 0.3927; neighbours 1 P at 2.04 Å, 1 Zn at 2.35 Å, 1 Li at 2.43 Å
S ×1 at 0.6384 0.6418 0.6139; neighbours 1 P at 2.04 Å, 1 Zn at 2.35 Å, 1 Li at 2.42 Å
S ×1 at 0.6316 0.3603 0.8857; neighbours 1 P at 2.05 Å, 1 Zn at 2.33 Å, 1 Li at 2.39 Å
S ×1 at 0.8608 0.3618 0.1043; neighbours 1 P at 2.05 Å, 1 Zn at 2.34 Å, 1 Li at 2.42 Å
S ×1 at 0.8670 0.6403 0.3947; neighbours 1 P at 2.04 Å, 1 Zn at 2.35 Å, 1 Li at 2.43 Å
S ×1 at 0.6289 0.6414 0.1092; neighbours 1 P at 2.04 Å, 1 Zn at 2.34 Å, 1 Li at 2.38 Å
S ×1 at 0.6362 0.3551 0.3901; neighbours 1 P at 2.04 Å, 1 Zn at 2.37 Å, 1 Li at 2.41 Å
S ×1 at 0.1318 0.8947 0.8551; neighbours 1 P at 2.00 Å, 2 Li at 2.35 Å
S ×1 at 0.1389 0.1079 0.6360; neighbours 1 P at 2.06 Å, 1 Zn at 2.33 Å, 1 Li at 2.40 Å
S ×1 at 0.3670 0.1081 0.8540; neighbours 1 P at 2.06 Å, 1 Zn at 2.33 Å, 1 Li at 2.39 Å
S ×1 at 0.3704 0.8895 0.6385; neighbours 1 P at 2.05 Å, 1 Zn at 2.33 Å, 1 Li at 2.36 Å
S ×1 at 0.1351 0.3937 0.8618; neighbours 1 P at 2.04 Å, 1 Zn at 2.36 Å, 1 Li at 2.38 Å
S ×1 at 0.1344 0.6066 0.6369; neighbours 1 P at 2.04 Å, 1 Zn at 2.34 Å, 1 Li at 2.37 Å
S ×1 at 0.3713 0.1115 0.3605; neighbours 1 P at 2.05 Å, 1 Zn at 2.33 Å, 1 Li at 2.34 Å
S ×1 at 0.3655 0.8893 0.1463; neighbours 1 P at 2.05 Å, 1 Zn at 2.33 Å, 1 Li at 2.36 Å
S ×1 at 0.1412 0.8923 0.3631; neighbours 1 P at 2.06 Å, 1 Zn at 2.30 Å, 1 Li at 2.42 Å
S ×1 at 0.1394 0.1086 0.1432; neighbours 1 P at 2.00 Å, 2 Li at 2.33–2.36 Å
S ×1 at 0.3608 0.6115 0.8565; neighbours 1 P at 2.04 Å, 1 Zn at 2.32 Å, 1 Li at 2.40 Å
S ×1 at 0.3611 0.3890 0.6408; neighbours 1 P at 2.05 Å, 1 Zn at 2.32 Å, 1 Li at 2.41 Å
S ×1 at 0.1342 0.3915 0.3608; neighbours 1 P at 2.05 Å, 1 Zn at 2.33 Å, 1 Li at 2.41 Å
S ×1 at 0.1341 0.6073 0.1396; neighbours 1 P at 2.04 Å, 1 Zn at 2.35 Å, 1 Li at 2.42 Å
S ×1 at 0.3629 0.6109 0.3583; neighbours 1 P at 2.05 Å, 1 Zn at 2.35 Å, 1 Li at 2.40 Å
S ×1 at 0.3640 0.3888 0.1437; neighbours 1 P at 2.04 Å, 1 Zn at 2.34 Å, 1 Li at 2.39 Å
S ×1 at 0.8725 0.8600 0.6071; neighbours 1 P at 2.07 Å, 1 Zn at 2.38 Å, 2 Li at 2.43–2.60 Å
S ×1 at 0.8740 0.1435 0.8944; neighbours 1 P at 2.04 Å, 3 Li at 2.38–2.48 Å
S ×1 at 0.6300 0.1440 0.6117; neighbours 1 P at 2.07 Å, 1 Zn at 2.37 Å, 2 Li at 2.40–2.61 Å
S ×1 at 0.6245 0.8544 0.8912; neighbours 1 P at 2.09 Å, 1 Zn at 2.35 Å, 2 Li at 2.42–2.53 Å
Volume 1175.6 Å³ per formula unit, formation energy -4690 kJ/mol

### Ba6MgIr6O18
Space group P1 (No. 1), 31 atoms in the conventional cell
Cell: a = 5.725 Å, b = 5.795 Å, c = 14.750 Å, α = 86.95 °, β = 89.55 °, γ = 60.76 °
Ba ×1 at 0.0041 0.0097 0.7428; neighbours 12 O at 2.55–3.40 Å
Ba ×1 at 0.9414 0.1237 0.2888; neighbours 10 O at 2.61–3.27 Å
Ba ×1 at 0.3566 0.3137 0.8922; neighbours 11 O at 2.68–3.18 Å
Ba ×1 at 0.3133 0.3583 0.5892; neighbours 12 O at 2.65–3.20 Å
Ba ×1 at 0.7381 0.5361 0.0680; neighbours 11 O at 2.56–3.41 Å
Ba ×1 at 0.6370 0.7294 0.4186; neighbours 12 O at 2.67–3.21 Å
Mg ×1 at 0.2012 0.6399 0.1714; neighbours 4 O at 1.91–2.11 Å
Ir ×1 at 0.0286 0.9399 0.9901; neighbours 6 O at 1.96–2.17 Å
Ir ×1 at 0.9744 0.0412 0.5077; neighbours 6 O at 1.98–2.04 Å
Ir ×1 at 0.4546 0.0904 0.1456; neighbours 3 O at 1.87–1.99 Å
Ir ×1 at 0.2973 0.4083 0.3495; neighbours 6 O at 1.96–2.09 Å
Ir ×1 at 0.6819 0.6597 0.8404; neighbours 6 O at 2.03–2.05 Å
Ir ×1 at 0.6517 0.6814 0.6564; neighbours 6 O at 1.99–2.05 Å
O ×1 at 0.6365 0.2079 0.4346; neighbours 2 Ir at 1.98–2.09 Å, 4 Ba at 2.67–3.02 Å
O ×1 at 0.1659 0.5830 0.0471; neighbours 1 Mg at 1.91 Å, 1 Ir at 1.96 Å, 3 Ba at 2.61–3.17 Å
O ×1 at 0.3088 0.8746 0.5821; neighbours 2 Ir at 1.98–2.02 Å, 4 Ba at 2.82–2.98 Å
O ×1 at 0.8872 0.3120 0.9171; neighbours 2 Ir at 2.05–2.13 Å, 4 Ba at 2.56–3.07 Å
O ×1 at 0.1691 0.0003 0.1185; neighbours 2 Ir at 1.99–2.17 Å, 1 Mg at 2.11 Å, 3 Ba at 2.78–3.16 Å
O ×1 at 0.0969 0.2719 0.4375; neighbours 2 Ir at 2.03–2.09 Å, 4 Ba at 2.67–3.18 Å
O ×1 at 0.8927 0.8271 0.8882; neighbours 2 Ir at 1.98–2.03 Å, 4 Ba at 2.55–3.41 Å
O ×1 at 0.8516 0.8072 0.5722; neighbours 2 Ir at 2.01 Å, 4 Ba at 2.65–3.20 Å
O ×1 at 0.1579 0.7461 0.4197; neighbours 2 Ir at 2.04 Å, 4 Ba at 2.64–3.09 Å
O ×1 at 0.6804 0.0945 0.0540; neighbours 2 Ir at 1.87–1.99 Å, 3 Ba at 2.75–3.08 Å
O ×1 at 0.7920 0.3294 0.5949; neighbours 2 Ir at 2.01–2.05 Å, 4 Ba at 2.66–3.21 Å
O ×1 at 0.3901 0.8293 0.9353; neighbours 2 Ir at 2.02–2.05 Å, 4 Ba at 2.66–3.40 Å
O ×1 at 0.5034 0.5306 0.7534; neighbours 2 Ir at 2.03 Å, 4 Ba at 2.68–3.07 Å
O ×1 at 0.4742 0.5485 0.2645; neighbours 1 Mg at 1.94 Å, 1 Ir at 1.98 Å, 4 Ba at 2.61–3.27 Å
O ×1 at 0.9620 0.5161 0.7432; neighbours 2 Ir at 1.99–2.03 Å, 4 Ba at 2.83–2.98 Å
O ×1 at 0.5196 0.9698 0.7459; neighbours 2 Ir at 2.02–2.04 Å, 4 Ba at 2.85–2.95 Å
O ×1 at 0.9816 0.5973 0.2659; neighbours 1 Mg at 1.95 Å, 1 Ir at 1.99 Å, 4 Ba at 2.86–3.35 Å
O ×1 at 0.4270 0.0996 0.2751; neighbours 2 Ir at 1.92–1.96 Å, 3 Ba at 2.72–3.02 Å
Volume 426.2 Å³ per formula unit, formation energy -5209 kJ/mol

### LuGe2
Space group Cmcm (No. 63), 12 atoms in the conventional cell
Cell: a = 3.957 Å, b = 15.534 Å, c = 3.825 Å
Lu ×4 at 0.5000 0.6036 0.2500; neighbours 10 Ge at 2.86–3.15 Å, 6 Lu at 3.74–3.96 Å
Ge ×4 at 0.0000 0.7471 0.2500; neighbours 4 Ge at 2.75 Å, 4 Lu at 2.98–3.01 Å
Ge ×4 at 0.5000 0.9461 0.2500; neighbours 2 Ge at 2.54 Å, 6 Lu at 2.86–3.15 Å
Volume 58.8 Å³ per formula unit, formation energy -182 kJ/mol


## Relaxed crystal structures (±0.03 eV/atom)

### Na5MgSbO5
Space group P1 (No. 1), 12 atoms in the conventional cell
Cell: a = 5.288 Å, b = 5.738 Å, c = 6.600 Å, α = 79.55 °, β = 87.02 °, γ = 73.22 °
Na ×1 at 0.7200 0.6819 0.8688; neighbours 4 O at 2.33–2.48 Å
Na ×1 at 0.6418 0.6099 0.3319; neighbours 5 O at 2.27–3.03 Å
Na ×1 at 0.1785 0.4778 0.6262; neighbours 3 O at 2.27–2.34 Å
Na ×1 at 0.2243 0.3465 0.1861; neighbours 4 O at 2.20–2.43 Å
Na ×1 at 0.8940 0.0775 0.4492; neighbours 3 O at 2.21–2.39 Å
Mg ×1 at 0.6341 0.2725 0.9119; neighbours 4 O at 1.93–2.08 Å
Sb ×1 at 0.1368 0.8932 0.0184; neighbours 3 O at 1.95–1.99 Å
O ×1 at 0.3159 0.5891 0.9042; neighbours 1 Sb at 1.99 Å, 1 Mg at 2.08 Å, 3 Na at 2.23–2.34 Å
O ×1 at 0.1641 0.7335 0.3083; neighbours 1 Sb at 1.96 Å, 5 Na at 2.32–3.03 Å
O ×1 at 0.7783 0.3760 0.6447; neighbours 1 Mg at 1.95 Å, 4 Na at 2.26–2.44 Å
O ×1 at 0.8305 0.3062 0.1385; neighbours 1 Mg at 1.93 Å, 4 Na at 2.20–2.48 Å
O ×1 at 0.4476 0.0128 0.0064; neighbours 1 Sb at 1.95 Å, 1 Mg at 2.01 Å, 3 Na at 2.33–2.84 Å
Volume 188.6 Å³ per formula unit, formation energy −1.695 eV/atom

### Li3AlGeO5
Space group Pna2_1 (No. 33), 40 atoms in the conventional cell
Cell: a = 5.365 Å, b = 15.697 Å, c = 4.853 Å
Li ×4 at 0.3195 0.9011 0.4903; neighbours 4 O at 1.89–2.09 Å
Li ×4 at 0.8398 0.0038 0.4932; neighbours 4 O at 1.91–2.06 Å
Li ×4 at 0.8349 0.1986 0.4904; neighbours 4 O at 1.87–2.03 Å
Al ×4 at 0.3261 0.7016 0.4897; neighbours 4 O at 1.75–1.78 Å
Ge ×4 at 0.1602 0.5971 0.9942; neighbours 4 O at 1.71–1.80 Å
O ×4 at 0.1396 0.7887 0.5848; neighbours 2 Al at 1.75 Å, 2 Li at 1.98–2.06 Å
O ×4 at 0.8124 0.3909 0.1301; neighbours 1 Al at 1.77 Å, 1 Ge at 1.78 Å, 2 Li at 2.06–2.09 Å
O ×4 at 0.3165 0.5074 0.0966; neighbours 1 Ge at 1.71 Å, 3 Li at 1.89–1.94 Å
O ×4 at 0.8530 0.6031 0.0925; neighbours 1 Ge at 1.72 Å, 3 Li at 1.87–1.94 Å
O ×4 at 0.3142 0.6904 0.1251; neighbours 1 Al at 1.78 Å, 1 Ge at 1.80 Å, 2 Li at 2.00–2.03 Å
Volume 102.2 Å³ per formula unit, formation energy −2.610 eV/atom